Q3SiF7 (P4/mbm), Q = K, Rb and Cs (calculated, machine-learned potential, ±0.03 eV/atom)

K3SiF7: a 7.578 Å; c 5.484 Å; volume per formula unit 157.5 Å³; formation energy from the elements -3.354 eV/atom. Rb3SiF7: a 7.832 Å; c 5.756 Å; volume per formula unit 176.6 Å³; formation energy from the elements -3.353 eV/atom. Cs3SiF7: a 8.187 Å; c 6.106 Å; volume per formula unit 204.6 Å³; formation energy from the elements -3.363 eV/atom.

* * *

L3TaO8 (I-42m), L = K, Rb and Cs (±0.7 kcal/mol per atom)

| compound | a (Å) | c (Å) | L–O distance (Å) | formation energy from the elements (kcal/mol) |
| --- | --- | --- | --- | --- |
| K3TaO8 | 6.765 | 7.742 | 2.65 | -452 |
| Rb3TaO8 | 7.036 | 7.916 | 2.78 | -451 |
| Cs3TaO8 | 7.352 | 8.192 | 2.94 | -456 |

* * *

Cs3TlL6 (Fm-3m), L = F, Cl and I (±3 kJ/mol per atom)

compound  a (Å)   volume per formula unit (Å³)  formation energy (kJ/mol)
Cs3TlF6   9.770   233.1                         -2500
Cs3TlCl6  11.402  370.6                         -1661
Cs3TlI6   12.807  525.1                         -1062

* * *

Z3VF6 (Fm-3m), Z = Na, K and Cs

| compound | a (Å) | volume per formula unit (Å³) | Z–F distance (Å) | formation energy from the elements (kJ/mol) |
| --- | --- | --- | --- | --- |
| Na3VF6 | 8.109 | 133.3 | 2.14 | -2925 |
| K3VF6 | 8.736 | 166.7 | 2.44 | -3015 |
| Cs3VF6 | 9.397 | 207.4 | 2.76 | -3028 |

* * *

Cs3YT6 (Fm-3m), T = Cl, Br and I (±0.03 eV/atom)

compound	a (Å)	T–Y distance (Å)	formation energy from the elements (eV/atom)
Cs3YCl6	11.586	2.61	-2.456
Cs3YBr6	12.140	2.76	-2.092
Cs3YI6	12.980	2.98	-1.671

* * *

Z3Yb (P6_3/mmc), Z = Na, Rb and Cs (±1.2 kcal/mol per atom)

compound: Na3Yb, Rb3Yb, Cs3Yb
a (Å): 7.662, 9.370, 9.955
c (Å): 6.193, 7.666, 8.079
volume per formula unit (Å³): 157.4, 291.4, 346.7
formation energy from the elements (kcal/mol): 8, 14, 14